Relaxed crystal structure (calculated, machine-learned potential, ±1.2 kcal/mol per atom)

### CH6N2S2
Space group Pca2_1 (No. 29), 44 atoms in the conventional cell
Cell: a = 8.122 Å, b = 5.571 Å, c = 10.572 Å
H ×4 at 0.7589 0.8552 0.2496
H ×4 at 0.7965 0.0555 0.1277
H ×4 at 0.3128 0.6145 0.4809
H ×4 at 0.3002 0.3124 0.4824
H ×4 at 0.1543 0.4728 0.4097
H ×4 at 0.1661 0.4821 0.5684
C ×4 at 0.9134 0.1326 0.2937
S ×4 at 0.9503 0.0342 0.4450
S ×4 at 0.9958 0.3970 0.2381
N ×4 at 0.8169 0.0047 0.2181
N ×4 at 0.2337 0.4702 0.4862
Volume 119.6 Å³ per formula unit, formation energy -56 kcal/mol